Crystal structures (calculated, ±0.03 eV per atom)

### Li2PtO6
Space group C2/m (No. 12), 18 atoms in the conventional cell
Cell: a = 4.761 Å, b = 10.070 Å, c = 3.715 Å, β = 107.16 °
Li ×4 at 0.0000 0.3179 0.0000
Pt ×2 at 0.0000 0.0000 0.0000
O ×8 at 0.0625 0.1574 0.6997
O ×4 at 0.0537 0.5000 0.8295
Volume 85.1 Å³ per formula unit, formation energy -7.08 eV per formula unit

### Li8PtO6
Space group R-3 (No. 148), 45 atoms in the conventional cell
Cell: a = 5.371 Å, c = 14.874 Å
Li ×6 at 0.3333 0.6667 0.0091
Li ×18 at 0.2974 0.9820 0.2156
Pt ×3 at 0.0000 0.0000 0.0000
O ×18 at 0.9827 0.6374 0.2532
Volume 123.9 Å³ per formula unit, formation energy -27.83 eV per formula unit

### RbLiO3
Space group Pm-3m (No. 221), 5 atoms in the conventional cell
Cell: a = 4.091 Å
Rb ×1 at 0.5000 0.5000 0.5000
Li ×1 at 0.0000 0.0000 0.0000
O ×3 at 0.0000 0.0000 0.5000
Volume 68.5 Å³ per formula unit, formation energy -1.60 eV per formula unit

### RbLiO
Space group Pnma (No. 62), 12 atoms in the conventional cell
Cell: a = 6.490 Å, b = 3.481 Å, c = 8.793 Å
Rb ×4 at 0.4973 0.2500 0.3201
Li ×4 at 0.3976 0.7500 0.9978
O ×4 at 0.3122 0.2500 0.9514
Volume 49.7 Å³ per formula unit, formation energy -4.79 eV per formula unit